# SrY2S4 polymorphs (calculated, ±7 meV/atom)

a) I-42d, 150.2 Å³ per formula unit, relative energy 62 meV/atom
   Sr: 8 S at 2.88–3.08 Å
   Y: 8 S at 2.73–3.09 Å
   S: 4 Y at 2.73–3.09 Å, 2 Sr at 2.88–3.08 Å
b) Pnma, 168.3 Å³ per formula unit, relative energy 0 meV/atom
   Sr: 8 S at 3.07–3.30 Å
   Y: 6 S at 2.70–2.75 Å
   Y: 6 S at 2.67–2.75 Å
   S: 3 Y at 2.73–2.75 Å, 2 Sr at 3.07 Å
   S: 3 Y at 2.73 Å, 2 Sr at 3.08 Å
   S: 3 Y at 2.70–2.74 Å, 2 Sr at 3.08 Å
   S: 3 Y at 2.67–2.70 Å, 2 Sr at 3.25–3.30 Å